# Relaxed crystal structure (calculated, machine-learned potential, ±0.7 kcal/mol per atom)

### Mn2FeTa6O18
Space group C2/m (No. 12), 108 atoms in the conventional cell
Cell: a = 19.673 Å, b = 6.741 Å, c = 11.428 Å, β = 124.04 °
Ta ×4 at 0.1114 0.0000 0.3901; neighbours 6 O at 1.97–2.01 Å
Ta ×4 at 0.9442 0.5000 0.0564; neighbours 6 O at 1.96–2.01 Å
Ta ×4 at 0.2772 0.5000 0.7215; neighbours 6 O at 1.96–2.01 Å
Ta ×4 at 0.1111 0.0000 0.8885; neighbours 6 O at 1.98 Å
Ta ×4 at 0.9437 0.5000 0.5566; neighbours 6 O at 1.97–2.00 Å
Ta ×4 at 0.7760 0.0000 0.2235; neighbours 6 O at 1.97–2.01 Å
Mn ×4 at 0.1670 0.5000 0.8334; neighbours 6 O at 2.13–2.18 Å
Mn ×2 at 0.0000 0.0000 0.5000; neighbours 6 O at 2.13–2.17 Å
Mn ×2 at 0.0000 0.0000 0.0000; neighbours 6 O at 2.13–2.18 Å
Fe ×4 at 0.1661 0.5000 0.3332; neighbours 6 O at 2.07–2.16 Å
O ×8 at 0.1068 0.2934 0.3931; neighbours 2 Ta at 1.97 Å, 1 Fe at 2.16 Å
O ×8 at 0.9396 0.7932 0.0605; neighbours 2 Ta at 1.98 Å, 1 Mn at 2.18 Å
O ×8 at 0.2739 0.7936 0.7261; neighbours 2 Ta at 1.97–1.98 Å, 1 Fe at 2.16 Å
O ×4 at 0.0081 0.0000 0.6977; neighbours 2 Ta at 1.97 Å, 1 Mn at 2.17 Å
O ×4 at 0.8416 0.5000 0.3646; neighbours 2 Ta at 1.96 Å, 1 Mn at 2.17 Å
O ×4 at 0.6749 0.0000 0.0309; neighbours 2 Ta at 1.97 Å, 1 Mn at 2.17 Å
O ×4 at 0.8708 0.0000 0.4226; neighbours 2 Ta at 1.97 Å, 1 Mn at 2.17 Å
O ×4 at 0.7040 0.5000 0.0902; neighbours 2 Ta at 1.97–1.98 Å, 1 Mn at 2.17 Å
O ×4 at 0.0378 0.5000 0.7564; neighbours 2 Ta at 1.96 Å, 1 Mn at 2.18 Å
O ×8 at 0.1672 0.8153 0.8332; neighbours 2 Ta at 1.99–2.01 Å, 1 Mn at 2.13 Å
O ×4 at 0.0000 0.3155 0.5000; neighbours 2 Ta at 2.00 Å, 1 Mn at 2.13 Å
O ×4 at 0.8945 0.0000 0.7888; neighbours 2 Ta at 1.98 Å, 1 Mn at 2.13 Å
O ×4 at 0.5629 0.0000 0.1257; neighbours 2 Ta at 2.00 Å, 1 Fe at 2.09 Å
O ×4 at 0.2306 0.0000 0.4613; neighbours 2 Ta at 2.01 Å, 1 Fe at 2.07 Å
Volume 313.9 Å³ per formula unit, formation energy -1779 kcal/mol